Crystal structures (calculated, ±1.2 kcal/mol per atom)

### Ba2Sr3Nb10O30
Space group P1 (No. 1), 45 atoms in the conventional cell
Cell: a = 3.948 Å, b = 12.527 Å, c = 12.530 Å, α = 89.67 °, β = 89.75 °, γ = 89.94 °
Ba ×1 at 0.4946 0.3501 0.1917; neighbours 12 O at 2.70–3.35 Å
Ba ×1 at 0.4925 0.1674 0.6677; neighbours 15 O at 2.74–3.51 Å
Sr ×1 at 0.4941 0.7145 0.8636; neighbours 11 O at 2.55–3.34 Å
Sr ×1 at 0.4964 0.4967 0.5027; neighbours 12 O at 2.57–2.92 Å
Sr ×1 at 0.4930 0.0037 0.0005; neighbours 12 O at 2.62–2.88 Å
Nb ×1 at 0.0113 0.5807 0.2981; neighbours 6 O at 1.85–2.11 Å
Nb ×1 at 0.0044 0.4255 0.7188; neighbours 6 O at 1.84–2.16 Å
Nb ×1 at 0.0091 0.0801 0.2152; neighbours 6 O at 1.85–2.12 Å
Nb ×1 at 0.9959 0.9318 0.7886; neighbours 6 O at 1.88–2.17 Å
Nb ×1 at 0.9966 0.2835 0.4310; neighbours 6 O at 1.88–2.12 Å
Nb ×1 at 0.0171 0.7086 0.5902; neighbours 6 O at 1.84–2.17 Å
Nb ×1 at 0.0043 0.2199 0.9294; neighbours 6 O at 1.86–2.15 Å
Nb ×1 at 0.0011 0.7941 0.0867; neighbours 6 O at 1.86–2.15 Å
Nb ×1 at 0.0229 0.5120 0.0042; neighbours 6 O at 1.83–2.12 Å
Nb ×1 at 0.0281 0.9846 0.4929; neighbours 6 O at 1.80–2.17 Å
O ×1 at 0.4856 0.5062 0.9971; neighbours 2 Nb at 1.83–2.12 Å, 1 Sr at 3.09 Å, 1 Ba at 3.12 Å
O ×1 at 0.4812 0.9992 0.5021; neighbours 2 Nb at 1.80–2.17 Å, 1 Ba at 2.97 Å
O ×1 at 0.9798 0.6312 0.4362; neighbours 2 Nb at 1.85–2.17 Å, 2 Sr at 2.67–2.77 Å
O ×1 at 0.9736 0.3551 0.5625; neighbours 2 Nb at 1.88–2.16 Å, 2 Sr at 2.69–2.82 Å, 2 Ba at 3.29–3.38 Å
O ×1 at 0.9730 0.1354 0.0571; neighbours 2 Nb at 1.92–2.10 Å, 2 Sr at 2.62–2.73 Å
O ×1 at 0.9710 0.8613 0.9283; neighbours 2 Nb at 1.96–2.15 Å, 4 Sr at 2.75–2.88 Å
O ×1 at 0.9724 0.4290 0.3543; neighbours 2 Nb at 2.03–2.06 Å, 2 Sr at 2.77–2.92 Å, 2 Ba at 2.96–3.06 Å
O ×1 at 0.9741 0.5539 0.6293; neighbours 2 Nb at 1.96–2.00 Å, 2 Sr at 2.57–2.70 Å
O ×1 at 0.9763 0.0656 0.8554; neighbours 2 Nb at 1.88–2.15 Å, 2 Sr at 2.74–2.84 Å, 2 Ba at 3.29–3.35 Å
O ×1 at 0.9747 0.9370 0.1296; neighbours 2 Nb at 1.87–2.10 Å, 2 Sr at 2.63–2.73 Å
O ×1 at 0.9792 0.4977 0.1530; neighbours 2 Nb at 1.88–2.10 Å, 2 Ba at 2.70–2.79 Å
O ×1 at 0.9750 0.5051 0.8413; neighbours 2 Nb at 1.84–2.05 Å, 2 Sr at 3.25–3.34 Å
O ×1 at 0.9726 0.0006 0.3400; neighbours 2 Nb at 1.85–1.94 Å
O ×1 at 0.9735 0.0036 0.6525; neighbours 2 Nb at 1.93–2.03 Å, 2 Ba at 2.80–2.91 Å
O ×1 at 0.9765 0.1507 0.5013; neighbours 2 Nb at 1.88–2.09 Å, 2 Ba at 2.83–2.93 Å
O ×1 at 0.9746 0.8355 0.5067; neighbours 2 Nb at 1.89–1.91 Å
O ×1 at 0.9774 0.3472 0.0044; neighbours 2 Nb at 1.86–2.07 Å, 2 Ba at 3.02–3.12 Å
O ×1 at 0.9792 0.6625 0.9867; neighbours 2 Nb at 1.91–2.08 Å, 2 Sr at 2.55–2.63 Å
O ×1 at 0.4797 0.5651 0.2944; neighbours 2 Nb at 1.86–2.11 Å, 1 Sr at 2.74 Å, 1 Ba at 2.99 Å
O ×1 at 0.4761 0.4126 0.6983; neighbours 2 Nb at 1.89–2.11 Å, 1 Sr at 2.66 Å, 1 Ba at 3.10 Å
O ×1 at 0.4764 0.0830 0.1935; neighbours 2 Nb at 1.86–2.12 Å, 1 Sr at 2.62 Å, 1 Ba at 3.35 Å
O ×1 at 0.4784 0.9170 0.7919; neighbours 2 Nb at 1.91–2.05 Å, 2 Sr at 2.69–2.84 Å, 1 Ba at 3.49 Å
O ×1 at 0.4776 0.2937 0.4173; neighbours 2 Nb at 1.91–2.06 Å, 1 Sr at 2.76 Å, 2 Ba at 2.91–3.51 Å
O ×1 at 0.4803 0.6922 0.5872; neighbours 2 Nb at 1.84–2.13 Å, 1 Sr at 2.68 Å
O ×1 at 0.4769 0.2016 0.9158; neighbours 2 Nb at 1.89–2.10 Å, 1 Sr at 2.69 Å, 1 Ba at 3.14 Å
O ×1 at 0.4763 0.7963 0.0610; neighbours 2 Nb at 1.90–2.10 Å, 2 Sr at 2.68–2.70 Å
O ×1 at 0.9753 0.7122 0.2106; neighbours 2 Nb at 1.86–1.98 Å
O ×1 at 0.9738 0.2783 0.7784; neighbours 2 Nb at 1.99–2.03 Å, 2 Ba at 2.74–2.84 Å
O ×1 at 0.9776 0.2198 0.2751; neighbours 2 Nb at 1.91–2.12 Å, 2 Ba at 2.72–2.81 Å
O ×1 at 0.9807 0.7696 0.7288; neighbours 2 Nb at 1.91–2.17 Å, 2 Sr at 2.64–2.73 Å
Volume 619.7 Å³ per formula unit, formation energy -3192 kcal/mol

### ScMn3N3
Space group P6_3/mmc (No. 194), 14 atoms in the conventional cell
Cell: a = 7.328 Å, c = 3.950 Å
Sc ×2 at 0.6667 0.3333 0.7500; neighbours 3 N at 2.08 Å
Mn ×6 at 0.8544 0.7087 0.2500; neighbours 4 N at 2.00–2.02 Å, 4 Mn at 2.71 Å
N ×6 at 0.8305 0.6610 0.7500; neighbours 4 Mn at 2.00–2.02 Å, 1 Sc at 2.08 Å
Volume 91.8 Å³ per formula unit, formation energy -89 kcal/mol
Same arrangement of atoms: Co3FeN3

### Eu2YNbO6
Space group Fm-3m (No. 225), 40 atoms in the conventional cell
Cell: a = 8.295 Å
Eu ×8 at 0.2500 0.2500 0.2500; neighbours 12 O at 2.93 Å
Y ×4 at 0.5000 0.0000 0.0000; neighbours 6 O at 2.18 Å
Nb ×4 at 0.5000 0.5000 0.0000; neighbours 6 O at 1.97 Å
O ×24 at 0.2372 0.5000 0.5000; neighbours 1 Nb at 1.97 Å, 1 Y at 2.18 Å, 4 Eu at 2.93 Å
Volume 142.7 Å³ per formula unit, formation energy -774 kcal/mol
Same arrangement of atoms: Pb2ScTaO6, MgLa2ZrO6, Cs2KCeI6, Rb2TbAuCl6

### LiRh2Si
Space group Fm-3m (No. 225), 16 atoms in the conventional cell
Cell: a = 5.724 Å
Li ×4 at 0.0000 0.0000 0.0000; neighbours 8 Rh at 2.48 Å, 6 Si at 2.86 Å
Si ×4 at 0.5000 0.5000 0.5000; neighbours 8 Rh at 2.48 Å, 6 Li at 2.86 Å
Rh ×8 at 0.2500 0.2500 0.7500; neighbours 4 Si at 2.48 Å, 4 Li at 2.48 Å, 6 Rh at 2.86 Å
Volume 46.9 Å³ per formula unit, formation energy -74 kcal/mol
Same arrangement of atoms: MgY2Ru, CaLuRh2, Sc2IrAg, Ho2OsAu

### GdCo5
Space group P6/mmm (No. 191), 6 atoms in the conventional cell
Cell: a = 4.951 Å, c = 3.940 Å
Gd ×1 at 0.0000 0.0000 0.0000; neighbours 18 Co at 2.86–3.16 Å, 2 Gd at 3.94 Å
Co ×2 at 0.3333 0.6667 0.0000; neighbours 9 Co at 2.43–2.86 Å, 3 Gd at 2.86 Å
Co ×3 at 0.5000 0.0000 0.5000; neighbours 8 Co at 2.43–2.48 Å, 4 Gd at 3.16 Å
Volume 83.7 Å³ per formula unit, formation energy -13 kcal/mol
Same arrangement of atoms: YCo5, HoCo5, HoNi5, SmFe5

### Li4Mn3O7
Space group P-1 (No. 2), 28 atoms in the conventional cell
Cell: a = 4.990 Å, b = 5.212 Å, c = 9.876 Å, α = 102.09 °, β = 101.22 °, γ = 96.26 °
Li ×2 at 0.2947 0.6610 0.7872; neighbours 5 O at 2.00–2.11 Å
Li ×2 at 0.4081 0.2125 0.9327; neighbours 6 O at 2.00–2.47 Å
Li ×2 at 0.1373 0.0711 0.6436; neighbours 6 O at 2.00–2.15 Å
Li ×1 at 0.0000 0.5000 0.5000; neighbours 6 O at 2.08–2.14 Å
Li ×1 at 0.0000 0.5000 0.0000; neighbours 6 O at 2.00–2.23 Å
Mn ×2 at 0.8572 0.9303 0.8587; neighbours 6 O at 1.89–1.95 Å, 1 Mn at 2.78 Å
Mn ×2 at 0.2842 0.6407 0.2813; neighbours 6 O at 1.91–2.21 Å
Mn ×2 at 0.4280 0.2141 0.4290; neighbours 6 O at 1.91–2.22 Å
O ×2 at 0.5157 0.9853 0.7497; neighbours 3 Mn at 1.91–2.20 Å, 3 Li at 2.06–2.14 Å
O ×2 at 0.6660 0.6012 0.8822; neighbours 2 Mn at 1.91–1.95 Å, 4 Li at 2.00–2.47 Å
O ×2 at 0.3698 0.4112 0.6049; neighbours 3 Mn at 1.92–2.22 Å, 3 Li at 2.08–2.15 Å
O ×2 at 0.2308 0.8391 0.4622; neighbours 3 Mn at 1.91–2.21 Å, 3 Li at 2.08–2.14 Å
O ×2 at 0.0844 0.2688 0.3170; neighbours 3 Mn at 1.92–2.21 Å, 3 Li at 2.08–2.13 Å
O ×2 at 0.9691 0.7499 0.1786; neighbours 2 Mn at 1.91–1.93 Å, 3 Li at 2.00–2.04 Å
O ×2 at 0.8034 0.1211 0.0336; neighbours 2 Mn at 1.89 Å, 4 Li at 2.06–2.23 Å
Volume 121.7 Å³ per formula unit, formation energy -705 kcal/mol